# Crystal structures (calculated, ±1.5 kcal/mol per atom)

Cd4SF6
Space group P4_2/nmc (No. 137), 22 atoms in the conventional cell, origin choice 2
Cell: a = 7.823 Å, c = 5.463 Å
Cd ×8 at 0.7500 0.5149 0.9874; neighbours 4 F at 2.24–2.32 Å, 1 S at 2.44 Å
S ×2 at 0.2500 0.7500 0.2500; neighbours 4 Cd at 2.44 Å
F ×8 at 0.5368 0.0368 0.2500; neighbours 2 Cd at 2.24 Å
F ×4 at 0.7500 0.7500 0.7296; neighbours 4 Cd at 2.27–2.32 Å
Volume 167.2 Å³ per formula unit, formation energy -534 kcal/mol

---

CaNdEuSbO6
Space group P-4n2 (No. 118), 20 atoms in the conventional cell
Cell: a = 5.798 Å, c = 8.443 Å
Ca ×2 at 0.0000 0.5000 0.2500; neighbours 8 O at 2.50–2.90 Å
Nd ×2 at 0.0000 0.0000 0.0000; neighbours 6 O at 2.25–2.30 Å
Eu ×2 at 0.5000 0.0000 0.2500; neighbours 8 O at 2.63–2.90 Å
Sb ×2 at 0.0000 0.0000 0.5000; neighbours 6 O at 1.97 Å
O ×4 at 0.0000 0.0000 0.2666; neighbours 1 Sb at 1.97 Å, 1 Nd at 2.25 Å, 2 Eu at 2.90 Å, 2 Ca at 2.90 Å
O ×8 at 0.3445 0.1971 0.9902; neighbours 1 Sb at 1.98 Å, 1 Nd at 2.30 Å, 1 Ca at 2.50 Å, 1 Eu at 2.63 Å
Volume 141.9 Å³ per formula unit, formation energy -664 kcal/mol
Same arrangement of atoms: NaCaCeBiO6

---

SmV2O2
Space group C2 (No. 5), 40 atoms in the conventional cell
Cell: a = 9.055 Å, b = 9.056 Å, c = 6.547 Å, β = 110.10 °
Sm ×4 at 0.6776 0.6487 0.2038; neighbours 5 O at 2.38–2.45 Å
Sm ×4 at 0.0705 0.8987 0.7821; neighbours 5 O at 2.41–2.45 Å
V ×4 at 0.7972 0.3974 0.5010; neighbours 2 O at 2.02–2.05 Å, 4 V at 2.56–2.69 Å
V ×2 at 0.0000 0.6065 0.5000; neighbours 2 O at 2.08 Å, 6 V at 2.64–2.87 Å
V ×4 at 0.9229 0.4039 0.1835; neighbours 5 O at 2.11–2.18 Å, 4 V at 2.66–2.69 Å
V ×4 at 0.1755 0.6476 0.2138; neighbours 5 O at 2.12–2.34 Å, 1 V at 2.87 Å
V ×2 at 0.0000 0.2005 0.5000; neighbours 2 O at 1.98 Å, 4 V at 2.56–2.68 Å
O ×4 at 0.8469 0.4154 0.8297; neighbours 4 V at 2.05–2.18 Å, 2 Sm at 2.42 Å
O ×4 at 0.9321 0.6358 0.1650; neighbours 4 V at 2.08–2.34 Å, 2 Sm at 2.41 Å
O ×4 at 0.6863 0.3819 0.1764; neighbours 3 V at 2.02–2.14 Å, 3 Sm at 2.43 Å
O ×4 at 0.9031 0.1671 0.1821; neighbours 3 V at 1.98–2.15 Å, 3 Sm at 2.38–2.45 Å
Volume 63.0 Å³ per formula unit, formation energy -224 kcal/mol

---

Cs2HgAuF6
Space group I4/mmm (No. 139), 20 atoms in the conventional cell
Cell: a = 6.385 Å, c = 9.491 Å
Cs ×4 at 0.5000 0.0000 0.2500; neighbours 12 F at 3.21–3.28 Å
Hg ×2 at 0.5000 0.5000 0.0000; neighbours 6 F at 2.05–2.42 Å
Au ×2 at 0.5000 0.5000 0.5000; neighbours 4 F at 2.09 Å
F ×4 at 0.5000 0.5000 0.2162; neighbours 1 Hg at 2.05 Å, 4 Cs at 3.21 Å
F ×8 at 0.7682 0.2318 0.0000; neighbours 1 Au at 2.09 Å, 1 Hg at 2.42 Å, 4 Cs at 3.28 Å
Volume 193.5 Å³ per formula unit, formation energy -450 kcal/mol
Same arrangement of atoms: Cs2CuAuCl6, Cs2AgAuBr6, Rb2AgAuCl6, Rb2HgAuF6

---

La10Si6O27
Space group Pc (No. 7), 86 atoms in the conventional cell
Cell: a = 9.799 Å, b = 7.250 Å, c = 19.340 Å, β = 120.43 °
La ×2 at 0.2497 0.0100 0.0057; neighbours 7 O at 2.19–2.78 Å
La ×2 at 0.7826 0.0003 0.3873; neighbours 9 O at 2.25–3.38 Å
La ×2 at 0.6703 0.7482 0.1669; neighbours 9 O at 2.46–2.80 Å
La ×2 at 0.6608 0.2489 0.1649; neighbours 9 O at 2.44–3.03 Å
La ×2 at 0.0107 0.5022 0.3844; neighbours 7 O at 2.23–2.74 Å
La ×2 at 0.9831 0.0109 0.1039; neighbours 9 O at 2.23–3.16 Å
La ×2 at 0.3249 0.7475 0.3284; neighbours 9 O at 2.35–3.06 Å
La ×2 at 0.3246 0.2469 0.3305; neighbours 9 O at 2.33–2.87 Å
La ×2 at 0.2344 0.4969 0.1201; neighbours 8 O at 2.22–3.40 Å
La ×2 at 0.7644 0.4594 0.4951; neighbours 9 O at 2.26–3.30 Å
Si ×2 at 0.6279 0.5017 0.2977; neighbours 4 O at 1.62 Å
Si ×2 at 0.4062 0.5040 0.0149; neighbours 4 O at 1.63–1.64 Å
Si ×2 at 0.0284 0.9966 0.3100; neighbours 4 O at 1.62–1.64 Å
Si ×2 at 0.9639 0.5016 0.1856; neighbours 4 O at 1.62 Å
Si ×2 at 0.5802 0.0039 0.4815; neighbours 4 O at 1.62–1.64 Å
Si ×2 at 0.3733 0.0014 0.2027; neighbours 4 O at 1.63 Å
O ×2 at 0.3548 0.3246 0.0483; neighbours 1 Si at 1.64 Å, 3 La at 2.47–2.74 Å
O ×2 at 0.3565 0.6860 0.0468; neighbours 1 Si at 1.63 Å, 3 La at 2.53–2.80 Å
O ×2 at 0.5319 0.5020 0.1998; neighbours 1 Si at 1.63 Å, 3 La at 2.51 Å
O ×2 at 0.4877 0.0007 0.1645; neighbours 1 Si at 1.63 Å, 3 La at 2.47–2.76 Å
O ×2 at 0.7465 0.6791 0.3246; neighbours 1 Si at 1.63 Å, 3 La at 2.57–2.79 Å
O ×2 at 0.7395 0.3186 0.3266; neighbours 1 Si at 1.63 Å, 4 La at 2.53–3.30 Å
O ×2 at 0.0301 0.8967 0.4978; neighbours 3 La at 2.19–2.42 Å
O ×2 at 0.0146 0.4915 0.5008; neighbours 3 La at 2.22–2.41 Å
O ×2 at 0.5989 0.4960 0.0628; neighbours 1 Si at 1.63 Å, 3 La at 2.50–2.57 Å
O ×2 at 0.8370 0.0029 0.2539; neighbours 1 Si at 1.62 Å, 3 La at 2.47–2.89 Å
O ×2 at 0.6560 0.0000 0.0784; neighbours 1 Si at 1.63 Å, 3 La at 2.44–2.99 Å
O ×2 at 0.8716 0.4769 0.2356; neighbours 1 Si at 1.63 Å, 3 La at 2.45–2.62 Å
O ×2 at 0.0894 0.1698 0.3734; neighbours 1 Si at 1.64 Å, 4 La at 2.57–3.38 Å
O ×2 at 0.0878 0.8046 0.3600; neighbours 1 Si at 1.63 Å, 3 La at 2.44–2.78 Å
O ×2 at 0.8978 0.6960 0.1388; neighbours 1 Si at 1.62 Å, 3 La at 2.58–2.65 Å
O ×2 at 0.9099 0.3347 0.1211; neighbours 1 Si at 1.62 Å, 4 La at 2.53–3.40 Å
O ×2 at 0.1212 0.0098 0.2601; neighbours 1 Si at 1.63 Å, 3 La at 2.46–2.61 Å
O ×2 at 0.3174 0.5006 0.4176; neighbours 1 Si at 1.63 Å, 3 La at 2.51–2.74 Å
O ×2 at 0.1558 0.5018 0.2415; neighbours 1 Si at 1.63 Å, 3 La at 2.43–2.82 Å
O ×2 at 0.3899 0.9563 0.4336; neighbours 1 Si at 1.64 Å, 3 La at 2.35–2.74 Å
O ×2 at 0.2684 0.1899 0.1801; neighbours 1 Si at 1.63 Å, 3 La at 2.45–2.74 Å
O ×2 at 0.2515 0.8255 0.1686; neighbours 1 Si at 1.64 Å, 3 La at 2.53–2.85 Å
O ×2 at 0.5083 0.5059 0.3328; neighbours 1 Si at 1.62 Å, 3 La at 2.48–2.88 Å
O ×2 at 0.4701 0.9912 0.3001; neighbours 1 Si at 1.63 Å, 3 La at 2.50–2.64 Å
O ×2 at 0.6638 0.8444 0.4567; neighbours 1 Si at 1.62 Å, 4 La at 2.45–3.16 Å
O ×2 at 0.5679 0.2130 0.4483; neighbours 1 Si at 1.63 Å, 3 La at 2.33–3.27 Å
O ×2 at 0.8604 0.1742 0.4975; neighbours 3 La at 2.23–2.26 Å
Volume 592.4 Å³ per formula unit, formation energy -3619 kcal/mol

---

Pr3Ir4Ge13
Space group Pm-3n (No. 223), 40 atoms in the conventional cell
Cell: a = 9.016 Å
Pr ×6 at 0.5000 0.0000 0.2500; neighbours 12 Ge at 3.15–3.23 Å, 4 Ir at 3.19 Å, 2 Pr at 4.51 Å
Ge ×2 at 0.0000 0.0000 0.0000
Ge ×24 at 0.3043 0.8542 0.0000; neighbours 2 Ir at 2.49 Å, 1 Ge at 2.63 Å, 3 Pr at 3.15–3.23 Å
Ir ×8 at 0.2500 0.7500 0.2500; neighbours 6 Ge at 2.49 Å, 3 Pr at 3.19 Å
Volume 366.4 Å³ per formula unit, formation energy -258 kcal/mol
Same arrangement of atoms: Sm3Rh4Ge13, Ce3Ru4Ge13, Lu3Os4Ge13, Nd3Ru4Ge13

---

CuHo2Ge4O12
Space group P-1 (No. 2), 19 atoms in the conventional cell
Cell: a = 4.895 Å, b = 7.177 Å, c = 7.897 Å, α = 66.29 °, β = 87.17 °, γ = 77.58 °
Ho ×2 at 0.0460 0.7694 0.4527; neighbours 7 O at 2.24–2.57 Å
Cu ×1 at 0.0000 0.0000 0.0000; neighbours 4 O at 1.96 Å
Ge ×2 at 0.5395 0.8335 0.7774; neighbours 4 O at 1.72–1.77 Å
Ge ×2 at 0.5793 0.6175 0.2055; neighbours 4 O at 1.72–1.79 Å
O ×2 at 0.7734 0.9348 0.6116; neighbours 1 Ge at 1.73 Å, 2 Ho at 2.26–2.33 Å
O ×2 at 0.7832 0.5767 0.3938; neighbours 1 Ge at 1.72 Å, 2 Ho at 2.26 Å
O ×2 at 0.4152 0.6545 0.7156; neighbours 2 Ge at 1.77–1.79 Å, 1 Ho at 2.57 Å
O ×2 at 0.7328 0.6993 0.9902; neighbours 2 Ge at 1.75 Å
O ×2 at 0.7469 0.2270 0.8069; neighbours 1 Ge at 1.72 Å, 1 Cu at 1.96 Å, 1 Ho at 2.24 Å
O ×2 at 0.7521 0.9930 0.2036; neighbours 1 Ge at 1.72 Å, 1 Cu at 1.96 Å, 1 Ho at 2.29 Å
Volume 247.8 Å³ per formula unit, formation energy -1067 kcal/mol

---

UPt2Ge2
Space group I4/mmm (No. 139), 10 atoms in the conventional cell
Cell: a = 4.205 Å, c = 10.189 Å
U ×2 at 0.5000 0.5000 0.5000; neighbours 10 Ge at 3.21–3.89 Å, 8 Pt at 3.30 Å, 4 U at 4.20 Å
Ge ×4 at 0.0000 0.0000 0.6179; neighbours 1 Ge at 2.40 Å, 4 Pt at 2.50 Å, 5 U at 3.21–3.89 Å
Pt ×4 at 0.5000 0.0000 0.7500; neighbours 4 Ge at 2.50 Å, 4 Pt at 2.97 Å, 4 U at 3.30 Å
Volume 90.1 Å³ per formula unit, formation energy -72 kcal/mol
Same arrangement of atoms: URh2Ge2, ErRh2Si2, SmCu2Si2, UNi2P2